Crystal structure (calculated, ±5 kJ/mol per atom)

Mg6TiW
Space group Amm2 (No. 38), 16 atoms in the conventional cell
Cell: a = 4.943 Å, b = 5.809 Å, c = 10.951 Å
Mg ×4; neighbours 8 Mg at 2.90–3.10 Å, 2 Ti at 3.08–3.12 Å, 2 W at 3.10 Å
Mg ×4; neighbours 8 Mg at 2.82–3.31 Å, 2 W at 3.01 Å, 2 Ti at 3.04 Å
Mg ×2; neighbours 10 Mg at 2.91–3.23 Å, 2 Ti at 2.96 Å
Mg ×2; neighbours 10 Mg at 2.89–3.31 Å, 2 W at 2.92 Å
Ti ×2; neighbours 2 W at 2.90 Å, 10 Mg at 2.96–3.12 Å
W ×2; neighbours 2 Ti at 2.90 Å, 10 Mg at 2.92–3.10 Å
Volume 157.2 Å³ per formula unit, formation energy 271 kJ/mol